Crystal structures of Fe5OF11 (computed, machine-learned potential, ±7 meV/atom)

a) P1, 220.9 Å³ per formula unit, energy above the lowest 26 meV/atom; a = 5.204 Å, b = 5.547 Å, c = 8.189 Å, α = 88.0 °, β = 86.7 °, γ = 69.4 °
   Fe: 0 to 1 O at 1.82–2.08 Å, 5 to 6 F at 1.89–2.28 Å
   O: 3 Fe at 1.82–2.08 Å
   F: 2 to 3 Fe at 1.89–2.28 Å

b) P1, 212.6 Å³ per formula unit, energy above the lowest 0 meV/atom; a = 5.124 Å, b = 5.424 Å, c = 9.021 Å, α = 73.4 °, β = 89.8 °, γ = 63.4 °
   Fe: 0 to 1 O at 1.81–1.93 Å, 5 to 6 F at 1.89–2.21 Å
   O: 3 Fe at 1.81–1.93 Å
   F: 2 to 3 Fe at 1.89–2.21 Å

c) P1, 223.2 Å³ per formula unit, energy above the lowest 33 meV/atom; a = 5.192 Å, b = 5.519 Å, c = 9.166 Å, α = 73.3 °, β = 74.6 °, γ = 64.1 °
   Fe: 0 to 1 O at 1.85–1.93 Å, 5 to 6 F at 1.87–2.23 Å
   O: 3 Fe at 1.85–1.93 Å
   F: 2 to 3 Fe at 1.87–2.23 Å

---

Mixtures of solids and their lowest-energy products at 0 K

2 FeF2 + Hf = 2 Fe + HfF4   -513 ± 13 kJ/mol
GeSe2 + Sc2Se3: no products of lower energy found

---

Crystal structures of Li7FeO5F (±9 kJ/mol)

A) P1, 123.7 Å³ per formula unit, relative energy 4.1 kJ/mol; a = 5.329 Å, b = 5.382 Å, c = 5.620 Å, α = 90.3 °, β = 116.6 °, γ = 117.1 °
   Li: 0 to 1 F at 1.77–2.29 Å, 3 to 4 O at 1.84–2.30 Å
   Fe: 5 O at 1.84–1.97 Å
   O: 4 to 6 Li at 1.84–2.30 Å, 1 Fe at 1.84–1.97 Å
   F: 5 Li at 1.77–2.29 Å
B) P1, 136.5 Å³ per formula unit, relative energy 0.0 kJ/mol; a = 5.395 Å, b = 5.404 Å, c = 10.665 Å, α = 87.0 °, β = 87.1 °, γ = 61.6 °
   Li: 3 to 4 O at 1.84–2.12 Å, 0 to 1 F at 1.93–2.17 Å
   Fe: 4 O at 1.73–1.83 Å
   O: 0 to 1 Fe at 1.73–1.83 Å, 3 to 6 Li at 1.84–2.12 Å
   F: 6 Li at 1.93–2.17 Å

---

Relaxed crystal structures (±5 kJ/mol per atom)

Fe4OF7
Space group Cm (No. 8), 48 atoms in the conventional cell
Cell: a = 9.149 Å, b = 6.688 Å, c = 9.149 Å, β = 91.00 °
Fe ×2 at 0.3817 0.5000 0.3694; neighbours 6 F at 1.99–2.09 Å
Fe ×2 at 0.6189 0.5000 0.6312; neighbours 6 F at 1.98–2.11 Å
Fe ×2 at 0.7704 0.5000 0.2450; neighbours 1 O at 1.99 Å, 5 F at 2.00–2.23 Å
Fe ×2 at 0.4984 0.5000 0.9998; neighbours 6 F at 2.03–2.12 Å
Fe ×2 at 0.0008 0.5000 0.4956; neighbours 2 O at 1.84–1.97 Å, 4 F at 2.02 Å
Fe ×2 at 0.8864 0.5000 0.8588; neighbours 1 O at 1.81 Å, 5 F at 2.01–2.04 Å
Fe ×2 at 0.1163 0.5000 0.1389; neighbours 1 O at 1.89 Å, 5 F at 2.03–2.19 Å
Fe ×2 at 0.2304 0.5000 0.7552; neighbours 1 O at 2.00 Å, 5 F at 2.05–2.16 Å
O ×2 at 0.0161 0.5000 0.7111; neighbours 3 Fe at 1.81–2.00 Å
O ×2 at 0.9834 0.5000 0.2950; neighbours 3 Fe at 1.84–1.99 Å
F ×4 at 0.9996 0.1986 0.5028; neighbours 3 Fe at 2.02–2.09 Å
F ×4 at 0.2598 0.2988 0.2460; neighbours 3 Fe at 2.00–2.11 Å
F ×2 at 0.2678 0.5000 0.9802; neighbours 3 Fe at 2.03–2.11 Å
F ×2 at 0.5386 0.5000 0.2212; neighbours 3 Fe at 1.99–2.13 Å
F ×2 at 0.7789 0.5000 0.4884; neighbours 3 Fe at 1.98–2.23 Å
F ×2 at 0.7302 0.5000 0.0150; neighbours 3 Fe at 2.04–2.13 Å
F ×2 at 0.4603 0.5000 0.7755; neighbours 3 Fe at 1.98–2.11 Å
F ×2 at 0.2219 0.5000 0.5193; neighbours 3 Fe at 2.02–2.16 Å
F ×4 at 0.9920 0.6962 0.9903; neighbours 3 Fe at 2.01–2.19 Å
F ×4 at 0.7483 0.6944 0.7610; neighbours 3 Fe at 2.01–2.11 Å
Volume 139.9 Å³ per formula unit, formation energy -2713 kJ/mol

CdTiF6
Space group R-3 (No. 148), 24 atoms in the conventional cell
Cell: a = 5.230 Å, c = 14.289 Å
Ti ×3 at 0.3333 0.6667 0.1667; neighbours 6 F at 1.86 Å
Cd ×3 at 0.0000 0.0000 0.0000; neighbours 6 F at 2.21 Å
F ×18 at 0.6104 0.9672 0.2423; neighbours 1 Ti at 1.86 Å, 1 Cd at 2.21 Å
Volume 112.8 Å³ per formula unit, formation energy -2413 kJ/mol
Same arrangement of atoms: LiOsF6, NiCrF6, CdPtF6, PdZrF6

Sr2Mg2La14Ga14O45
Space group P1 (No. 1), 77 atoms in the conventional cell
Cell: a = 5.474 Å, b = 5.508 Å, c = 35.647 Å, α = 86.82 °, β = 86.18 °, γ = 60.31 °
Sr: neighbours 10 O at 2.49–3.24 Å
La: neighbours 9 to 12 O at 2.35–3.21 Å
Mg: neighbours 5 O at 1.93–2.07 Å
Ga: neighbours 5 to 6 O at 1.83–2.11 Å
O: neighbours 1 to 2 Ga at 1.83–2.11 Å, 0 to 1 Mg at 1.93–2.07 Å, 1 to 4 La at 2.35–3.21 Å, 0 to 2 Sr at 2.49–3.24 Å
Volume 931.2 Å³ per formula unit, formation energy -22464 kJ/mol

Eu3Rh
Space group Pnma (No. 62), 16 atoms in the conventional cell
Cell: a = 7.801 Å, b = 9.806 Å, c = 6.680 Å
Eu ×8 at 0.1716 0.0672 0.3374; neighbours 3 Rh at 3.00–3.43 Å, 11 Eu at 3.58–4.07 Å
Eu ×4 at 0.0420 0.2500 0.8590; neighbours 3 Rh at 2.91–4.17 Å, 12 Eu at 3.76–4.16 Å
Rh ×4 at 0.3794 0.2500 0.0458; neighbours 9 Eu at 2.91–4.17 Å
Volume 127.7 Å³ per formula unit, formation energy -93 kJ/mol

Tl2SeS
Space group Fmmm (No. 69), 32 atoms in the conventional cell
Cell: a = 6.870 Å, b = 10.967 Å, c = 11.111 Å
Tl ×8 at 0.2500 0.2500 0.7500; neighbours 4 S at 3.35 Å, 4 Se at 3.35 Å
Tl ×8 at 0.2456 0.5000 0.5000; neighbours 2 S at 2.56 Å, 2 Se at 2.66 Å
Se ×8 at 0.5000 0.3173 0.5000; neighbours 6 Tl at 2.66–3.35 Å
S ×8 at 0.5000 0.0000 0.3268; neighbours 6 Tl at 2.56–3.35 Å
Volume 104.6 Å³ per formula unit, formation energy -112 kJ/mol

Li4Fe7O2F14
Space group P1 (No. 1), 27 atoms in the conventional cell
Cell: a = 5.866 Å, b = 5.927 Å, c = 9.985 Å, α = 81.13 °, β = 86.97 °, γ = 63.07 °
Li ×1 at 0.5099 0.1087 0.4834; neighbours 3 F at 1.79–2.31 Å, 1 O at 1.98 Å
Li ×1 at 0.2706 0.4629 0.0219; neighbours 5 F at 1.89–2.09 Å
Li ×1 at 0.7564 0.4765 0.9746; neighbours 5 F at 1.93–2.37 Å, 1 O at 2.08 Å
Li ×1 at 0.7242 0.6025 0.5697; neighbours 4 F at 1.84–1.98 Å
Fe ×1 at 0.2474 0.9895 0.9869; neighbours 1 O at 1.94 Å, 5 F at 2.01–2.22 Å
Fe ×1 at 0.5114 0.5430 0.2997; neighbours 1 O at 1.88 Å, 3 F at 1.94–2.10 Å
Fe ×1 at 0.0522 0.2310 0.2337; neighbours 2 O at 1.91–2.23 Å, 4 F at 1.96–2.41 Å
Fe ×1 at 0.0327 0.0221 0.5001; neighbours 1 O at 1.99 Å, 5 F at 2.01–2.16 Å
Fe ×1 at 0.7276 0.0658 0.7771; neighbours 6 F at 1.96–2.23 Å
Fe ×1 at 0.7961 0.9357 0.2177; neighbours 2 O at 1.94–2.25 Å, 4 F at 2.07–2.29 Å
Fe ×1 at 0.2347 0.5562 0.7371; neighbours 6 F at 1.96–2.16 Å
O ×1 at 0.7444 0.2043 0.3665; neighbours 4 Fe at 1.88–2.25 Å, 1 Li at 1.98 Å
O ×1 at 0.9394 0.1196 0.0926; neighbours 3 Fe at 1.91–1.94 Å, 1 Li at 2.08 Å
F ×1 at 0.4423 0.6156 0.0998; neighbours 2 Li at 1.89–2.08 Å, 2 Fe at 2.00–2.14 Å
F ×1 at 0.4115 0.2589 0.6418; neighbours 1 Li at 1.87 Å, 2 Fe at 1.96–2.11 Å
F ×1 at 0.9573 0.5917 0.1333; neighbours 2 Li at 1.99–2.37 Å, 2 Fe at 2.05–2.11 Å
F ×1 at 0.8790 0.7941 0.6260; neighbours 1 Li at 1.90 Å, 3 Fe at 2.16–2.23 Å
F ×1 at 0.8689 0.2621 0.6433; neighbours 1 Li at 1.84 Å, 2 Fe at 2.03–2.06 Å
F ×1 at 0.4132 0.1280 0.1307; neighbours 1 Li at 1.94 Å, 3 Fe at 2.16–2.22 Å
F ×1 at 0.2034 0.2458 0.4002; neighbours 1 Li at 1.79 Å, 2 Fe at 1.96–2.11 Å
F ×1 at 0.1705 0.7971 0.3373; neighbours 4 Fe at 1.94–2.41 Å
F ×1 at 0.5818 0.8627 0.8893; neighbours 2 Fe at 1.96–2.01 Å, 1 Li at 2.09 Å
F ×1 at 0.0957 0.3754 0.8883; neighbours 2 Li at 1.99 Å, 2 Fe at 2.06–2.13 Å
F ×1 at 0.3640 0.7758 0.5963; neighbours 1 Li at 1.91 Å, 2 Fe at 2.01–2.11 Å
F ×1 at 0.0969 0.8371 0.8553; neighbours 3 Fe at 2.03–2.13 Å
F ×1 at 0.6708 0.7518 0.3755; neighbours 2 Li at 1.98–2.31 Å, 2 Fe at 2.07–2.10 Å
F ×1 at 0.5476 0.3864 0.8720; neighbours 2 Li at 1.93–2.09 Å, 2 Fe at 2.06–2.09 Å
Volume 305.8 Å³ per formula unit, formation energy -6342 kJ/mol

Sr5P3O13
Space group P6_3/m (No. 176), 42 atoms in the conventional cell
Cell: a = 9.745 Å, c = 7.246 Å
Sr ×4 at 0.3333 0.6667 0.4997; neighbours 9 O at 2.55–2.88 Å
Sr ×6 at 0.0141 0.2613 0.2500; neighbours 7 O at 2.46–2.76 Å
P ×6 at 0.6334 0.0342 0.2500; neighbours 4 O at 1.54 Å
O ×6 at 0.3336 0.4801 0.2500; neighbours 1 P at 1.54 Å, 3 Sr at 2.57–2.76 Å
O ×2 at 0.0000 0.0000 0.2500; neighbours 3 Sr at 2.48 Å
O ×6 at 0.5387 0.1222 0.2500; neighbours 1 P at 1.54 Å, 3 Sr at 2.46–2.55 Å
O ×12 at 0.7399 0.0867 0.4220; neighbours 1 P at 1.54 Å, 3 Sr at 2.50–2.88 Å
Volume 298.0 Å³ per formula unit, formation energy -6462 kJ/mol
Same arrangement of atoms: Sr5V3O13, Ca5P3O13, Pr5Si3O13, Sr5As3O13

Mg16TbAl12
Space group I-43m (No. 217), 58 atoms in the conventional cell
Cell: a = 10.497 Å
Tb ×2 at 0.5000 0.5000 0.5000; neighbours 12 Al at 3.21 Å, 4 Mg at 3.25 Å
Mg ×24 at 0.4618 0.1422 0.1422; neighbours 5 Al at 2.84–3.16 Å, 8 Mg at 3.02–3.50 Å
Mg ×8 at 0.6788 0.3212 0.3212; neighbours 6 Mg at 3.02–3.50 Å, 6 Al at 3.15 Å, 1 Tb at 3.25 Å
Al ×24 at 0.2227 0.4094 0.4094; neighbours 3 Al at 2.69–2.77 Å, 7 Mg at 2.84–3.16 Å, 1 Tb at 3.21 Å
Volume 578.3 Å³ per formula unit, formation energy -240 kJ/mol
Same arrangement of atoms: Mg16LaAl12, Mg16TmAl12, Mg16ScAl12, Mg16PmAl12